Crystal structures (computed, from a machine-learned potential, ±0.05 eV per atom)

AlNb3P6O24
Space group P3 (No. 143), 102 atoms in the conventional cell
Cell: a = 8.565 Å, c = 21.862 Å
Nb ×1 at 0.0000 0.0000 0.8545; neighbours 6 O at 1.94 Å
Nb ×1 at 0.0000 0.0000 0.6363; neighbours 6 O at 1.90–2.00 Å
Nb ×1 at 0.0000 0.0000 0.1485; neighbours 6 O at 1.90–2.01 Å
Nb ×1 at 0.6667 0.3333 0.9776; neighbours 6 O at 1.93–1.96 Å
Nb ×1 at 0.6667 0.3333 0.4690; neighbours 6 O at 1.90–2.00 Å
Nb ×1 at 0.3333 0.6667 0.0300; neighbours 6 O at 1.89–2.01 Å
Nb ×1 at 0.3333 0.6667 0.5226; neighbours 6 O at 1.94 Å
Nb ×1 at 0.3333 0.6667 0.3043; neighbours 6 O at 1.91–1.99 Å
Nb ×1 at 0.3333 0.6667 0.8029; neighbours 6 O at 1.90–2.00 Å
Al ×1 at 0.0000 0.0000 0.3564; neighbours 6 O at 1.88 Å
Al ×1 at 0.6667 0.3333 0.6881; neighbours 6 O at 1.87 Å
Al ×1 at 0.6667 0.3333 0.1955; neighbours 6 O at 1.84–1.93 Å
P ×3 at 0.2938 0.0187 0.2546; neighbours 4 O at 1.48–1.57 Å
P ×3 at 0.2952 0.2802 0.7460; neighbours 4 O at 1.48–1.56 Å
P ×3 at 0.9439 0.3399 0.5842; neighbours 4 O at 1.49–1.56 Å
P ×3 at 0.9418 0.6100 0.0889; neighbours 4 O at 1.47–1.56 Å
P ×3 at 0.6140 0.6682 0.9164; neighbours 4 O at 1.52 Å
P ×3 at 0.6298 0.9465 0.4140; neighbours 4 O at 1.48–1.56 Å
O ×3 at 0.1986 0.0369 0.3087; neighbours 1 P at 1.49 Å, 1 Al at 1.88 Å
O ×3 at 0.1997 0.1672 0.8037; neighbours 1 P at 1.55 Å, 1 Nb at 1.94 Å
O ×3 at 0.8012 0.9683 0.6923; neighbours 1 P at 1.52 Å, 1 Nb at 2.00 Å
O ×3 at 0.8045 0.8286 0.1963; neighbours 1 P at 1.57 Å, 1 Nb at 1.90 Å
O ×3 at 0.8628 0.3698 0.6398; neighbours 1 P at 1.49 Å, 1 Al at 1.87 Å
O ×3 at 0.8615 0.4914 0.1424; neighbours 1 P at 1.47 Å, 1 Al at 1.93 Å
O ×3 at 0.4707 0.3042 0.0290; neighbours 1 P at 1.55 Å, 1 Nb at 1.93 Å
O ×3 at 0.4726 0.1637 0.5258; neighbours 1 P at 1.52 Å, 1 Nb at 2.00 Å
O ×3 at 0.5323 0.7026 0.9727; neighbours 1 P at 1.52 Å, 1 Nb at 2.01 Å
O ×3 at 0.5321 0.8362 0.4719; neighbours 1 P at 1.55 Å, 1 Nb at 1.94 Å
O ×3 at 0.1373 0.6409 0.3599; neighbours 1 P at 1.52 Å, 1 Nb at 1.99 Å
O ×3 at 0.1371 0.5003 0.8598; neighbours 1 P at 1.52 Å, 1 Nb at 2.00 Å
O ×3 at 0.0383 0.8467 0.4080; neighbours 1 P at 1.48 Å, 1 Al at 1.88 Å
O ×3 at 0.0317 0.1991 0.9066; neighbours 1 P at 1.53 Å, 1 Nb at 1.95 Å
O ×3 at 0.9650 0.1700 0.5914; neighbours 1 P at 1.56 Å, 1 Nb at 1.90 Å
O ×3 at 0.9704 0.7990 0.0936; neighbours 1 P at 1.51 Å, 1 Nb at 2.01 Å
O ×3 at 0.7030 0.1773 0.7389; neighbours 1 P at 1.48 Å, 1 Al at 1.88 Å
O ×3 at 0.7043 0.5264 0.2427; neighbours 1 P at 1.48 Å, 1 Al at 1.84 Å
O ×3 at 0.6347 0.5028 0.9260; neighbours 1 P at 1.53 Å, 1 Nb at 1.96 Å
O ×3 at 0.6462 0.1346 0.4236; neighbours 1 P at 1.56 Å, 1 Nb at 1.90 Å
O ×3 at 0.3696 0.5001 0.0756; neighbours 1 P at 1.56 Å, 1 Nb at 1.89 Å
O ×3 at 0.3635 0.8649 0.5750; neighbours 1 P at 1.53 Å, 1 Nb at 1.95 Å
O ×3 at 0.3102 0.8450 0.2594; neighbours 1 P at 1.57 Å, 1 Nb at 1.91 Å
O ×3 at 0.3108 0.4674 0.7574; neighbours 1 P at 1.56 Å, 1 Nb at 1.90 Å
Volume 463.0 Å³ per formula unit, formation energy -92.21 eV per formula unit

---

Li3Fe8B8O24
Space group P1 (No. 1), 43 atoms in the conventional cell
Cell: a = 5.193 Å, b = 8.903 Å, c = 11.038 Å, α = 113.18 °, β = 102.78 °, γ = 90.43 °
Li ×1 at 0.8222 0.1884 0.3411; neighbours 4 O at 1.90–2.03 Å
Li ×1 at 0.3949 0.0354 0.0962; neighbours 4 O at 1.93–2.11 Å
Li ×1 at 0.0684 0.4066 0.8409; neighbours 4 O at 1.91–2.05 Å
Fe ×1 at 0.5949 0.6055 0.8694; neighbours 5 O at 1.87–2.07 Å
Fe ×1 at 0.9011 0.8946 0.1192; neighbours 5 O at 1.95–2.20 Å
Fe ×1 at 0.1526 0.4745 0.6115; neighbours 5 O at 1.88–2.11 Å
Fe ×1 at 0.3419 0.0110 0.3755; neighbours 5 O at 1.90–2.02 Å
Fe ×1 at 0.6525 0.9815 0.6331; neighbours 5 O at 1.83–2.07 Å
Fe ×1 at 0.8595 0.5399 0.3646; neighbours 5 O at 1.88–2.19 Å
Fe ×1 at 0.0982 0.0810 0.8700; neighbours 5 O at 1.94–2.18 Å
Fe ×1 at 0.4008 0.3978 0.1240; neighbours 5 O at 1.85–2.09 Å
B ×1 at 0.3534 0.3418 0.3643; neighbours 3 O at 1.37–1.40 Å
B ×1 at 0.1159 0.7610 0.8750; neighbours 3 O at 1.34–1.40 Å
B ×1 at 0.8588 0.8704 0.3776; neighbours 3 O at 1.32–1.41 Å
B ×1 at 0.5954 0.2751 0.8728; neighbours 3 O at 1.37–1.40 Å
B ×1 at 0.1474 0.1432 0.6266; neighbours 3 O at 1.36–1.38 Å
B ×1 at 0.3925 0.7252 0.1218; neighbours 3 O at 1.34–1.40 Å
B ×1 at 0.6532 0.6429 0.6213; neighbours 3 O at 1.33–1.40 Å
B ×1 at 0.8916 0.2307 0.1223; neighbours 3 O at 1.37–1.40 Å
O ×1 at 0.8782 0.7677 0.9112; neighbours 1 B at 1.37 Å, 2 Fe at 1.90–2.10 Å
O ×1 at 0.5308 0.5361 0.6619; neighbours 1 B at 1.40 Å, 2 Fe at 1.93–2.07 Å
O ×1 at 0.7686 0.1055 0.1378; neighbours 1 B at 1.37 Å, 2 Li at 1.93–2.02 Å, 1 Fe at 1.95 Å
O ×1 at 0.4660 0.2020 0.3599; neighbours 1 B at 1.37 Å, 1 Fe at 1.90 Å, 1 Li at 1.91 Å
O ×1 at 0.1182 0.3741 0.4078; neighbours 1 B at 1.40 Å, 2 Fe at 2.03–2.12 Å, 1 Li at 2.03 Å
O ×1 at 0.2047 0.6050 0.8225; neighbours 1 B at 1.40 Å, 2 Fe at 1.98–2.11 Å, 1 Li at 2.00 Å
O ×1 at 0.7166 0.4074 0.8661; neighbours 1 B at 1.37 Å, 1 Fe at 1.87 Å, 1 Li at 1.91 Å
O ×1 at 0.9560 0.9900 0.3405; neighbours 1 B at 1.41 Å, 1 Li at 1.90 Å, 2 Fe at 1.95–2.20 Å
O ×1 at 0.2960 0.8787 0.1745; neighbours 1 B at 1.40 Å, 2 Fe at 2.02 Å, 1 Li at 2.02 Å
O ×1 at 0.3684 0.0990 0.5752; neighbours 1 B at 1.38 Å, 2 Fe at 1.95–2.00 Å
O ×1 at 0.0553 0.2902 0.6412; neighbours 1 B at 1.36 Å, 1 Fe at 1.88 Å, 1 Li at 2.02 Å
O ×1 at 0.6023 0.7209 0.0638; neighbours 1 B at 1.37 Å, 2 Fe at 1.97–1.99 Å
O ×1 at 0.3577 0.2870 0.9139; neighbours 1 B at 1.40 Å, 1 Li at 2.05 Å, 2 Fe at 2.09 Å
O ×1 at 0.6327 0.9019 0.4275; neighbours 1 B at 1.39 Å, 2 Fe at 1.91–2.07 Å
O ×1 at 0.7044 0.1279 0.8330; neighbours 1 B at 1.38 Å, 2 Fe at 2.03–2.07 Å
O ×1 at 0.0286 0.0371 0.6653; neighbours 1 B at 1.37 Å, 2 Fe at 1.93–2.08 Å
O ×1 at 0.2759 0.5905 0.1218; neighbours 1 B at 1.34 Å, 1 Fe at 1.85 Å
O ×1 at 0.7804 0.3767 0.1489; neighbours 1 B at 1.38 Å, 2 Fe at 1.95–2.19 Å
O ×1 at 0.8754 0.5969 0.5718; neighbours 1 B at 1.38 Å, 2 Fe at 1.89–2.12 Å
O ×1 at 0.5530 0.7841 0.6327; neighbours 1 B at 1.33 Å, 1 Fe at 1.83 Å
O ×1 at 0.9840 0.7379 0.3638; neighbours 1 B at 1.32 Å, 1 Fe at 1.88 Å
O ×1 at 0.2622 0.8994 0.8993; neighbours 1 B at 1.34 Å, 1 Fe at 1.94 Å, 1 Li at 1.98 Å
O ×1 at 0.4686 0.4474 0.3238; neighbours 1 B at 1.37 Å, 2 Fe at 2.02–2.07 Å
O ×1 at 0.1356 0.2136 0.0873; neighbours 1 B at 1.40 Å, 2 Fe at 1.99–2.18 Å, 1 Li at 2.11 Å
Volume 454.9 Å³ per formula unit, formation energy -92.83 eV per formula unit

---

Zn4CuN3
Space group P1 (No. 1), 32 atoms in the conventional cell
Cell: a = 6.164 Å, b = 6.927 Å, c = 11.739 Å, α = 84.98 °, β = 85.61 °, γ = 64.15 °
Zn ×1 at 0.5440 0.1997 0.8784; neighbours 3 N at 1.99–2.06 Å
Zn ×1 at 0.7308 0.8312 0.4552; neighbours 3 N at 1.92–2.08 Å
Zn ×1 at 0.1076 0.2516 0.1448; neighbours 2 N at 1.82–1.87 Å
Zn ×1 at 0.1373 0.5538 0.7531; neighbours 3 N at 1.95–2.23 Å
Zn ×1 at 0.6076 0.6681 0.0042; neighbours 2 N at 1.92–1.94 Å
Zn ×1 at 0.2743 0.7355 0.5312; neighbours 3 N at 1.93–2.08 Å
Zn ×1 at 0.3499 0.3575 0.4499; neighbours 2 N at 1.86–1.88 Å, 1 Cu at 2.37 Å
Zn ×1 at 0.6020 0.6870 0.2618; neighbours 4 N at 2.05–2.17 Å
Zn ×1 at 0.6073 0.5839 0.7474; neighbours 3 N at 1.99–2.04 Å
Zn ×1 at 0.7526 0.1425 0.3130; neighbours 3 N at 1.89–2.07 Å
Zn ×1 at 0.5724 0.1654 0.6529; neighbours 3 N at 1.96–2.01 Å
Zn ×1 at 0.0482 0.2801 0.9105; neighbours 4 N at 2.05–2.20 Å
Zn ×1 at 0.7604 0.3867 0.5219; neighbours 3 N at 1.94–2.25 Å
Zn ×1 at 0.6585 0.0624 0.0935; neighbours 3 N at 1.91–2.13 Å
Zn ×1 at 0.1092 0.0683 0.7206; neighbours 3 N at 1.96–2.10 Å
Zn ×1 at 0.1110 0.7375 0.2551; neighbours 3 N at 1.98–2.08 Å
Cu ×1 at 0.3424 0.4866 0.0797; neighbours 2 N at 1.87–1.89 Å
Cu ×1 at 0.8807 0.8287 0.9018; neighbours 2 N at 1.88–1.91 Å
Cu ×1 at 0.9963 0.4483 0.3494; neighbours 2 N at 1.85–1.93 Å, 1 Zn at 2.37 Å
Cu ×1 at 0.1319 0.9113 0.0376; neighbours 2 N at 1.89 Å
N ×1 at 0.3778 0.7200 0.1338; neighbours 2 Cu at 1.89 Å, 3 Zn at 1.94–2.06 Å
N ×1 at 0.2661 0.7578 0.6981; neighbours 4 Zn at 1.95–2.02 Å
N ×1 at 0.3020 0.2333 0.7663; neighbours 5 Zn at 1.96–2.16 Å
N ×1 at 0.5659 0.6567 0.4362; neighbours 4 Zn at 1.92–2.05 Å
N ×1 at 0.8175 0.5970 0.8695; neighbours 1 Cu at 1.88 Å, 4 Zn at 1.92–2.23 Å
N ×1 at 0.6472 0.1318 0.4841; neighbours 5 Zn at 1.86–2.25 Å
N ×1 at 0.8703 0.0907 0.9469; neighbours 2 Cu at 1.89–1.91 Å, 3 Zn at 2.02–2.13 Å
N ×1 at 0.8545 0.3517 0.2490; neighbours 3 Zn at 1.82–2.17 Å, 1 Cu at 1.85 Å
N ×1 at 0.7918 0.2978 0.6832; neighbours 4 Zn at 1.94–2.00 Å
N ×1 at 0.7590 0.8993 0.2353; neighbours 4 Zn at 1.91–2.08 Å
N ×1 at 0.3290 0.2462 0.0260; neighbours 4 Zn at 1.87–2.20 Å, 1 Cu at 1.87 Å
N ×1 at 0.0949 0.6319 0.4254; neighbours 4 Zn at 1.88–2.08 Å, 1 Cu at 1.93 Å
Volume 112.2 Å³ per formula unit, formation energy 1.59 eV per formula unit

---

MgMnC2O6
Space group R-3 (No. 148), 30 atoms in the conventional cell
Cell: a = 4.687 Å, c = 15.206 Å
Mg ×3 at 0.0000 0.0000 0.0000; neighbours 6 O at 2.08 Å
Mn ×3 at 0.6667 0.3333 0.8333; neighbours 6 O at 2.19 Å
C ×6 at 0.0000 0.0000 0.7472; neighbours 3 O at 1.28 Å
O ×18 at 0.3204 0.3868 0.9192; neighbours 1 C at 1.28 Å, 1 Mg at 2.08 Å, 1 Mn at 2.19 Å
Volume 96.4 Å³ per formula unit, formation energy -21.09 eV per formula unit